## T2TlAlI6, T = K, Rb and Cs, space group Fm-3m (No. 225) (calculated, ±0.7 kcal/mol per atom)

- K2TlAlI6: a 11.892 Å, T–I distance 4.21 Å, formation energy from the elements −232 kcal/mol
- Rb2TlAlI6: a 11.914 Å, T–I distance 4.22 Å, formation energy from the elements −245 kcal/mol
- Cs2TlAlI6: a 11.959 Å, T–I distance 4.24 Å, formation energy from the elements −262 kcal/mol

## Lowest-energy products of mixtures of solids, 0 K

TlI + AsI3: no products of lower energy found
3 Ag2Se + 2 Al -> 6 Ag + Al2Se3   -3.98 ± 0.4 eV
18 PCl5 + 15 Mo -> 14 MoCl3 + 16 PCl3 + MoP2   -33.29 ± 0.8 eV
3 HfI4 + 4 Ac -> 3 Hf + 4 AcI3   -11.13 ± 0.4 eV
3 K2Se + P2Se5 -> 2 K3PSe4   -4.66 ± 0.5 eV
NdF3 + RhF3: no products of lower energy found

## Iodides of Tl (±3 kJ/mol per atom of the compound)

compound: TlI, TlI3
I per Tl: 1.00, 3.00
formation energy per Tl (kJ/mol): -123, -130
formation energy per I (kJ/mol): -123, -43

## JV2IO9, J = La, Ce, Pr, Nd, Sm and Eu, space group Pbcm (No. 57) (±0.03 eV per atom)

compound,a (Å),b (Å),c (Å),J–O distance (Å),energy of formation (eV per formula unit)
LaV2IO9,7.055,14.595,7.272,2.43,-28.62
CeV2IO9,7.016,14.487,7.235,2.40,-28.53
PrV2IO9,6.991,14.434,7.219,2.38,-28.37
NdV2IO9,6.970,14.383,7.203,2.36,-28.39
SmV2IO9,6.936,14.303,7.176,2.34,-28.33
EuV2IO9,6.928,14.283,7.166,2.33,-27.37

## Average voltages against Zn, lowest structures at 0 K (±0.12 V)

composition without Zn: VIO7, Ni3N
step: VIO7 to Zn2VIO7, Ni3N to ZnNi3N
Zn per unit of it: 0 to 2, 0 to 1
voltage against Zn metal (V): 2.08, 0.48

## Polymorphs of VIO7 (±1.4 kcal/mol)

A) P2_1/c, 136.8 Å³ per formula unit, relative energy 0.0 kcal/mol; a = 8.195 Å, b = 10.334 Å, c = 6.779 Å, β = 107.6 °
   V: 5 O at 1.59–2.00 Å
   I: 4 O at 1.80–2.45 Å
   O: 0 to 2 V at 1.59–2.00 Å, 0 to 1 O at 1.20 Å, 0 to 2 I at 1.80–2.45 Å

B) P2_1/c, 152.4 Å³ per formula unit, relative energy 5.8 kcal/mol; a = 10.203 Å, b = 8.359 Å, c = 7.172 Å, β = 94.6 °
   V: 5 O at 1.57–2.03 Å
   I: 3 O at 1.76–1.86 Å
   O: 0 to 2 V at 1.57–2.03 Å, 0 to 1 I at 1.76–1.86 Å, 0 to 1 O at 1.22 Å